## Mg6ZnNbO8 polymorphs (calculated, ±7 meV/atom)

1) P4/mmm, 157.0 Å³ per formula unit, relative energy 0 meV/atom; a = 4.294 Å, c = 8.511 Å
   Mg: 6 O at 2.02–2.17 Å
   Nb: 6 O at 2.15–2.24 Å
   Zn: 6 O at 2.15 Å
   O: 2 to 6 Mg at 2.02–2.17 Å, 0 to 2 Zn at 2.15 Å, 0 to 2 Nb at 2.15–2.24 Å

2) P4/mmm, 156.6 Å³ per formula unit, relative energy 1 meV/atom; a = 4.286 Å, c = 8.523 Å
   Mg: 6 O at 2.09–2.17 Å
   Nb: 6 O at 2.14–2.23 Å
   Zn: 6 O at 2.03–2.14 Å
   O: 0 to 2 Zn at 2.03–2.14 Å, 4 to 6 Mg at 2.09–2.17 Å, 0 to 2 Nb at 2.14–2.23 Å